# Crystal structures (calculated, from a machine-learned potential, ±0.07 eV/atom)

LiBiSiO4
Space group Pbcn (No. 60), 28 atoms in the conventional cell
Cell: a = 4.764 Å, b = 12.480 Å, c = 5.288 Å
Li ×4; neighbours 4 O at 1.96–2.05 Å
Si ×4; neighbours 4 O at 1.63–1.65 Å
Bi ×4; neighbours 6 O at 2.27–2.50 Å
O ×8; neighbours 1 Si at 1.63 Å, 2 Li at 1.96–2.05 Å, 1 Bi at 2.50 Å
O ×8; neighbours 1 Si at 1.65 Å, 2 Bi at 2.27–2.34 Å
Volume 78.6 Å³ per formula unit, formation energy -2.291 eV/atom

---

Ba2SrUO6
Space group R-3 (No. 148), 30 atoms in the conventional cell
Cell: a = 6.298 Å, c = 14.951 Å
Ba ×6; neighbours 9 O at 2.65–3.23 Å
Sr ×3; neighbours 6 O at 2.45 Å
U ×3; neighbours 6 O at 2.08 Å
O ×18; neighbours 1 U at 2.08 Å, 1 Sr at 2.45 Å, 3 Ba at 2.65–3.23 Å
Volume 171.2 Å³ per formula unit, formation energy -3.402 eV/atom

---

UOs2
Space group Fd-3m (No. 227), 24 atoms in the conventional cell
Cell: a = 7.493 Å
U ×8; neighbours 12 Os at 3.11 Å, 4 U at 3.24 Å
Os ×16; neighbours 6 Os at 2.65 Å, 6 U at 3.11 Å
Volume 52.6 Å³ per formula unit, formation energy -0.134 eV/atom

---

Rb2AgMoCl6
Space group Fm-3m (No. 225), 40 atoms in the conventional cell
Cell: a = 10.197 Å
Rb ×8; neighbours 12 Cl at 3.61 Å
Ag ×4; neighbours 6 Cl at 2.67 Å
Mo ×4; neighbours 6 Cl at 2.43 Å
Cl ×24; neighbours 1 Mo at 2.43 Å, 1 Ag at 2.67 Å, 4 Rb at 3.61 Å
Volume 265.1 Å³ per formula unit, formation energy -1.506 eV/atom

---

CsGaS2O8
Space group P321 (No. 150), 12 atoms in the conventional cell
Cell: a = 5.049 Å, c = 8.407 Å
Cs ×1; neighbours 12 O at 3.11–3.39 Å
Ga ×1; neighbours 6 O at 1.93 Å
S ×2; neighbours 4 O at 1.44–1.47 Å
O ×6; neighbours 1 S at 1.47 Å, 1 Ga at 1.93 Å, 1 Cs at 3.39 Å
O ×2; neighbours 1 S at 1.44 Å, 3 Cs at 3.11 Å
Volume 185.6 Å³ per formula unit, formation energy -1.867 eV/atom

---

Er2IrCu
Space group Fm-3m (No. 225), 16 atoms in the conventional cell
Cell: a = 6.762 Å
Er ×8; neighbours 4 Cu at 2.93 Å, 4 Ir at 2.93 Å, 6 Er at 3.38 Å
Cu ×4; neighbours 8 Er at 2.93 Å, 6 Ir at 3.38 Å
Ir ×4; neighbours 8 Er at 2.93 Å, 6 Cu at 3.38 Å
Volume 77.3 Å³ per formula unit, formation energy -0.629 eV/atom